Lowest-energy products of mixtures of solids, 0 K (calculated)

PmCl3 + HgCl2: no products of lower energy found

ZrF4 + 2 Mg = Zr + 2 MgF2
Formation energies (eV): ZrF4 -19.887; Mg 0.000; Zr 0.000; MgF2 -11.684.
ΔE = 1×(0.000) + 2×(-11.684) − 1×(-19.887) − 2×(0.000) ≈ -3.48 ± 0.14 eV

CeSe2 + Lu2Se3: no products of lower energy found
PuF4 + TlF: no products of lower energy found
EuO + Mo: no products of lower energy found
SrS + Rb2S: no products of lower energy found
3 Rh2Se3 + 9 Sn ⟶ 2 RhSe2 + 4 RhSn + 5 SnSe   -461 ± 90 kJ/mol
Yb2O3 + In: no products of lower energy found

3 SnS + 2 Lu ⟶ 3 Sn + Lu2S3   -821 ± 30 kJ/mol
Sc2Te3 + Nd2Te3: no products of lower energy found
PtS + CaS: no products of lower energy found
IrCl3 + CCl4: no products of lower energy found
3 RuTe2 + 10 Al ⟶ 3 RuAl2 + 2 Al2Te3   -787 ± 70 kJ/mol
Dy2O3 + Ac: no products of lower energy found
3 CdSe + 2 Y ⟶ 3 Cd + Y2Se3   -624 ± 30 kJ/mol
2 Al2Te3 + 5 Ru ⟶ 2 RuAl2 + 3 RuTe2   -247 ± 60 kJ/mol
Rh2O3 + Np2O5 ⟶ 2 NpO2 + 2 RhO2   -26 ± 19 kJ/mol
SnCl2 + Cu: no products of lower energy found

TbCl3 + Mn: no products of lower energy found
BaF2 + EuF2: no products of lower energy found
Tm2O3 + GeO2 → Tm2GeO5   -56 ± 13 kJ/mol
3 Rb2S + 2 Tm → 5 Rb + TmS + RbTmS2   -210 ± 40 kJ/mol
SmF3 + EuF2: no products of lower energy found
TmI3 + Tl → TlI + TmI2   -18 ± 10 kJ/mol
2 ZnI2 + 2 Tl → Zn + Tl2ZnI4   -37 ± 15 kJ/mol
GaI3 + MnI2: no products of lower energy found
2 PbCl2 + Th → 2 Pb + ThCl4   -484 ± 13 kJ/mol
YCl3 + Pt: no products of lower energy found

GeBr4 + PBr5: no products of lower energy found
Rb2Te + Bi2Te3 -> 2 BiTe + 2 RbTe   -27 ± 20 kJ/mol
MgS + 2 Hf -> Mg + Hf2S   -16 ± 13 kJ/mol
SnO2 + TiO2: no products of lower energy found

4 SnSe + 3 Cr -> 4 Sn + Cr3Se4
Formation energies (eV): SnSe -0.991; Cr 0.000; Sn 0.000; Cr3Se4 -4.937.
ΔE = 4×(0.000) + 1×(-4.937) − 4×(-0.991) − 3×(0.000) ≈ -0.97 ± 0.4 eV

28 BaSe + 14 USe3 -> 7 BaSe3 + 4 Ba4USe6 + 5 BaU2Se5
Formation energies (eV): BaSe -4.789; USe3 -5.000; BaSe3 -5.085; Ba4USe6 -24.152; BaU2Se5 -14.660.
ΔE = 7×(-5.085) + 4×(-24.152) + 5×(-14.660) − 28×(-4.789) − 14×(-5.000) ≈ -1.41 ± 1.2 eV

MoTe2 + La2Te3: no products of lower energy found

12 CoO + 8 Fe -> 11 Co + 2 Fe3O4 + CoFe2O4
Formation energies (eV): CoO -2.409; Fe 0.000; Co 0.000; Fe3O4 -11.658; CoFe2O4 -11.243.
ΔE = 11×(0.000) + 2×(-11.658) + 1×(-11.243) − 12×(-2.409) − 8×(0.000) ≈ -5.65 ± 0.6 eV